Relaxed crystal structures (computed, from a machine-learned potential, ±0.03 eV per atom)

Li3Mn4B4O12
Space group P1 (No. 1), 46 atoms in the conventional cell
Cell: a = 6.021 Å, b = 9.191 Å, c = 9.468 Å, α = 66.14 °, β = 80.41 °, γ = 83.04 °
Li ×1 at 0.5368 0.8750 0.7742; neighbours 4 O at 1.86–2.03 Å
Li ×1 at 0.0271 0.3465 0.7875; neighbours 4 O at 1.93–2.01 Å
Li ×1 at 0.4552 0.1274 0.2175; neighbours 4 O at 1.87–2.06 Å
Li ×1 at 0.5283 0.3674 0.2877; neighbours 4 O at 1.90–2.02 Å
Li ×1 at 0.9747 0.6512 0.2181; neighbours 4 O at 1.86–2.01 Å
Li ×1 at 0.4658 0.6306 0.7185; neighbours 4 O at 1.89–1.99 Å
Mn ×1 at 0.2597 0.0383 0.9580; neighbours 5 O at 1.90–2.00 Å
Mn ×1 at 0.7571 0.9594 0.0401; neighbours 5 O at 2.04–2.20 Å
Mn ×1 at 0.2383 0.9578 0.5486; neighbours 5 O at 2.07–2.19 Å
Mn ×1 at 0.2423 0.4552 0.0500; neighbours 5 O at 2.03–2.25 Å
Mn ×1 at 0.7686 0.0399 0.4351; neighbours 5 O at 1.90–2.13 Å
Mn ×1 at 0.7556 0.5522 0.9535; neighbours 5 O at 2.02–2.33 Å
Mn ×1 at 0.2534 0.5632 0.4494; neighbours 5 O at 2.03–2.36 Å
Mn ×1 at 0.7453 0.4381 0.5567; neighbours 5 O at 2.07–2.29 Å
B ×1 at 0.1105 0.7865 0.8908; neighbours 3 O at 1.36–1.39 Å
B ×1 at 0.6001 0.7849 0.3824; neighbours 3 O at 1.34–1.43 Å
B ×1 at 0.5700 0.2825 0.8845; neighbours 3 O at 1.35–1.44 Å
B ×1 at 0.0759 0.2877 0.3747; neighbours 3 O at 1.37–1.41 Å
B ×1 at 0.9114 0.2174 0.1097; neighbours 3 O at 1.36–1.39 Å
B ×1 at 0.4180 0.2128 0.6169; neighbours 3 O at 1.37–1.39 Å
B ×1 at 0.4165 0.7162 0.1170; neighbours 3 O at 1.34–1.42 Å
B ×1 at 0.9024 0.7102 0.6223; neighbours 3 O at 1.36–1.39 Å
O ×1 at 0.2551 0.7780 0.7676; neighbours 1 B at 1.36 Å, 2 Li at 1.89–2.03 Å, 1 Mn at 2.07 Å
O ×1 at 0.0556 0.9313 0.9064; neighbours 1 B at 1.39 Å, 2 Mn at 1.90–2.07 Å
O ×1 at 0.4886 0.8551 0.9870; neighbours 1 B at 1.42 Å, 1 Li at 1.92 Å, 2 Mn at 2.00–2.20 Å
O ×1 at 0.7245 0.7766 0.2548; neighbours 1 B at 1.34 Å, 1 Li at 1.86 Å, 1 Mn at 2.04 Å
O ×1 at 0.5379 0.9344 0.3949; neighbours 1 B at 1.43 Å, 2 Mn at 1.95–2.17 Å, 1 Li at 1.97 Å
O ×1 at 0.4800 0.1417 0.0082; neighbours 1 B at 1.44 Å, 1 Li at 1.91 Å, 2 Mn at 1.94–2.18 Å
O ×1 at 0.9814 0.1452 0.4812; neighbours 1 B at 1.41 Å, 2 Mn at 1.90–2.14 Å
O ×1 at 0.7426 0.2659 0.7807; neighbours 1 B at 1.35 Å, 1 Li at 1.97 Å, 1 Mn at 2.07 Å
O ×1 at 0.2532 0.2752 0.2684; neighbours 1 B at 1.37 Å, 2 Li at 1.87–2.02 Å, 1 Mn at 2.07 Å
O ×1 at 0.9739 0.8514 0.5026; neighbours 1 B at 1.39 Å, 2 Mn at 1.95–2.15 Å
O ×1 at 0.9961 0.0771 0.0994; neighbours 1 B at 1.36 Å, 2 Mn at 2.00–2.17 Å
O ×1 at 0.4975 0.0726 0.5975; neighbours 1 B at 1.39 Å, 1 Li at 1.93 Å, 2 Mn at 2.13–2.19 Å
O ×1 at 0.4951 0.4277 0.8897; neighbours 1 B at 1.37 Å, 1 Li at 1.92 Å, 2 Mn at 2.03–2.33 Å
O ×1 at 0.0007 0.4307 0.3838; neighbours 1 B at 1.37 Å, 1 Li at 2.01 Å, 2 Mn at 2.07–2.36 Å
O ×1 at 0.0172 0.6540 0.0076; neighbours 1 B at 1.38 Å, 1 Li at 1.96 Å, 2 Mn at 2.08–2.15 Å
O ×1 at 0.7446 0.2181 0.2308; neighbours 1 B at 1.39 Å, 2 Li at 1.95–2.06 Å, 1 Mn at 1.98 Å
O ×1 at 0.2822 0.2137 0.7476; neighbours 1 B at 1.37 Å, 1 Li at 1.93 Å, 1 Mn at 1.99 Å
O ×1 at 0.9801 0.3584 0.9942; neighbours 1 B at 1.37 Å, 1 Li at 1.98 Å, 2 Mn at 2.05–2.14 Å
O ×1 at 0.4731 0.3563 0.4957; neighbours 1 B at 1.39 Å, 1 Li at 1.90 Å, 2 Mn at 2.11–2.13 Å
O ×1 at 0.4975 0.5695 0.1148; neighbours 1 B at 1.38 Å, 1 Li at 1.93 Å, 2 Mn at 2.03–2.25 Å
O ×1 at 0.2547 0.7296 0.2282; neighbours 1 B at 1.34 Å, 1 Li at 1.94 Å, 1 Mn at 2.03 Å
O ×1 at 0.5252 0.6511 0.5088; neighbours 1 B at 1.38 Å, 1 Li at 1.89 Å, 2 Mn at 2.15 Å
O ×1 at 0.9921 0.5653 0.6206; neighbours 1 B at 1.38 Å, 1 Li at 2.01 Å, 2 Mn at 2.07–2.29 Å
O ×1 at 0.7383 0.7207 0.7363; neighbours 1 B at 1.36 Å, 2 Li at 1.86–1.99 Å, 1 Mn at 2.02 Å
Volume 235.8 Å³ per formula unit, formation energy -55.86 eV per formula unit

---

LiMn2B2O6
Space group P1 (No. 1), 66 atoms in the conventional cell
Cell: a = 5.179 Å, b = 11.383 Å, c = 13.678 Å, α = 108.94 °, β = 92.36 °, γ = 102.70 °
Li: neighbours 4 to 5 O at 1.87–2.26 Å
Mn: neighbours 4 to 6 O at 1.77–2.44 Å, 0 to 1 Mn at 2.75 Å
B: neighbours 2 to 4 O at 1.26–1.58 Å
O: neighbours 0 to 2 B at 1.26–1.58 Å, 0 to 2 Li at 1.87–2.26 Å, 0 to 3 Mn at 1.77–2.44 Å
Volume 123.1 Å³ per formula unit, formation energy -25.12 eV per formula unit

---

LiMn2B2O6
Space group Cc (No. 9), 44 atoms in the conventional cell
Cell: a = 5.256 Å, b = 8.823 Å, c = 10.372 Å, β = 91.50 °
Li ×4 at 0.0028 0.4683 0.2424; neighbours 4 O at 1.85–2.11 Å
Mn ×4 at 0.8841 0.1820 0.6309; neighbours 5 O at 1.91–2.06 Å
Mn ×4 at 0.1506 0.8493 0.3942; neighbours 5 O at 2.00–2.18 Å
B ×4 at 0.1797 0.8096 0.8766; neighbours 3 O at 1.33–1.41 Å
B ×4 at 0.8542 0.8242 0.6370; neighbours 3 O at 1.34–1.41 Å
O ×4 at 0.0850 0.7944 0.5816; neighbours 1 B at 1.38 Å, 2 Mn at 1.92–2.04 Å
O ×4 at 0.9752 0.7845 0.9558; neighbours 1 B at 1.39 Å, 2 Mn at 1.91–2.16 Å
O ×4 at 0.2703 0.6822 0.8089; neighbours 1 B at 1.41 Å, 2 Mn at 1.96–2.18 Å, 1 Li at 2.04 Å
O ×4 at 0.7320 0.6995 0.6932; neighbours 1 B at 1.41 Å, 2 Mn at 1.93–2.18 Å, 1 Li at 2.11 Å
O ×4 at 0.2518 0.5372 0.1338; neighbours 1 B at 1.34 Å, 1 Li at 1.85 Å, 1 Mn at 2.06 Å
O ×4 at 0.7910 0.5563 0.3607; neighbours 1 B at 1.33 Å, 1 Li at 1.85 Å, 1 Mn at 2.00 Å
Volume 120.2 Å³ per formula unit, formation energy -26.01 eV per formula unit

---

LiMnB2O5
Space group P2_1/c (No. 14), 36 atoms in the conventional cell
Cell: a = 6.631 Å, b = 9.304 Å, c = 6.118 Å, β = 107.29 °
Li ×4 at 0.7578 0.1939 0.3514; neighbours 5 O at 1.97–2.38 Å
Mn ×4 at 0.6825 0.5625 0.1871; neighbours 6 O at 1.90–2.46 Å
B ×4 at 0.6356 0.8706 0.1950; neighbours 3 O at 1.34–1.40 Å
B ×4 at 0.9918 0.9555 0.2242; neighbours 3 O at 1.36–1.38 Å
O ×4 at 0.4592 0.2423 0.3354; neighbours 1 B at 1.34 Å, 1 Mn at 1.90 Å, 1 Li at 2.00 Å
O ×4 at 0.5860 0.9834 0.3141; neighbours 1 B at 1.37 Å, 2 Mn at 1.92–2.22 Å, 1 Li at 2.24 Å
O ×4 at 0.8027 0.8928 0.1027; neighbours 2 B at 1.38–1.40 Å, 1 Mn at 2.46 Å
O ×4 at 0.8222 0.3814 0.2380; neighbours 1 B at 1.37 Å, 1 Mn at 1.90 Å, 2 Li at 1.97–2.38 Å
O ×4 at 0.0214 0.0954 0.2919; neighbours 1 B at 1.36 Å, 1 Mn at 1.95 Å, 1 Li at 2.10 Å
Volume 90.1 Å³ per formula unit, formation energy -21.75 eV per formula unit

---

LiMn2B2O6
Space group P-1 (No. 2), 44 atoms in the conventional cell
Cell: a = 5.227 Å, b = 8.713 Å, c = 10.572 Å, α = 79.48 °, β = 78.00 °, γ = 88.50 °
Li ×2 at 0.0174 0.3883 0.1726; neighbours 4 O at 1.85–2.09 Å
Li ×2 at 0.7296 0.8708 0.3286; neighbours 4 O at 1.87–2.09 Å
Mn ×2 at 0.0375 0.7492 0.1309; neighbours 5 O at 2.03–2.20 Å
Mn ×2 at 0.5302 0.2355 0.1198; neighbours 5 O at 1.90–2.05 Å
Mn ×2 at 0.2253 0.0220 0.3734; neighbours 5 O at 2.03–2.16 Å
Mn ×2 at 0.7112 0.5059 0.3782; neighbours 5 O at 1.90–2.06 Å
B ×2 at 0.0096 0.0908 0.1258; neighbours 3 O at 1.34–1.42 Å
B ×2 at 0.5187 0.5740 0.1279; neighbours 3 O at 1.35–1.41 Å
B ×2 at 0.2220 0.6822 0.3826; neighbours 3 O at 1.34–1.42 Å
B ×2 at 0.7381 0.1778 0.3641; neighbours 3 O at 1.37 Å
O ×2 at 0.4562 0.7209 0.0656; neighbours 1 B at 1.39 Å, 2 Mn at 1.91–2.18 Å
O ×2 at 0.3661 0.4492 0.1357; neighbours 1 B at 1.35 Å, 1 Li at 1.85 Å, 1 Mn at 2.05 Å
O ×2 at 0.8685 0.9591 0.1444; neighbours 1 B at 1.34 Å, 1 Li at 1.95 Å, 1 Mn at 2.03 Å
O ×2 at 0.9848 0.6833 0.3437; neighbours 1 B at 1.38 Å, 2 Mn at 2.06–2.18 Å, 1 Li at 2.09 Å
O ×2 at 0.2403 0.0950 0.1658; neighbours 1 B at 1.36 Å, 2 Mn at 1.90–2.16 Å
O ×2 at 0.7370 0.5636 0.1887; neighbours 1 B at 1.41 Å, 2 Mn at 1.95–2.20 Å, 1 Li at 2.09 Å
O ×2 at 0.9102 0.2378 0.0774; neighbours 1 B at 1.42 Å, 2 Mn at 1.94–2.14 Å, 1 Li at 1.95 Å
O ×2 at 0.3788 0.8071 0.3610; neighbours 1 B at 1.34 Å, 1 Li at 1.87 Å, 1 Mn at 2.03 Å
O ×2 at 0.3212 0.5366 0.4366; neighbours 1 B at 1.42 Å, 2 Mn at 1.90–2.03 Å
O ×2 at 0.5246 0.1865 0.3051; neighbours 1 B at 1.38 Å, 2 Mn at 1.92–2.07 Å
O ×2 at 0.1849 0.9675 0.5825; neighbours 1 B at 1.38 Å, 1 Li at 1.94 Å, 2 Mn at 2.10–2.14 Å
O ×2 at 0.8803 0.3094 0.3590; neighbours 1 B at 1.37 Å, 1 Mn at 1.93 Å, 1 Li at 1.95 Å
Volume 115.7 Å³ per formula unit, formation energy -26.01 eV per formula unit

---

LiMnBO3
Space group P-6 (No. 174), 18 atoms in the conventional cell
Cell: a = 8.135 Å, c = 3.128 Å
Li ×3 at 0.2840 0.3002 0.0000; neighbours 4 O at 1.93–1.97 Å
Mn ×3 at 0.9889 0.3596 0.5000; neighbours 5 O at 2.07–2.16 Å
B ×1 at 0.3333 0.6667 0.0000; neighbours 3 O at 1.38 Å
B ×1 at 0.0000 0.0000 0.5000; neighbours 3 O at 1.38 Å
B ×1 at 0.6667 0.3333 0.0000; neighbours 3 O at 1.38 Å
O ×3 at 0.4222 0.8617 0.0000; neighbours 1 B at 1.38 Å, 1 Li at 1.96 Å, 2 Mn at 2.15 Å
O ×3 at 0.0779 0.8830 0.5000; neighbours 1 B at 1.38 Å, 2 Li at 1.97 Å, 1 Mn at 2.07 Å
O ×3 at 0.7783 0.2499 0.0000; neighbours 1 B at 1.38 Å, 1 Li at 1.93 Å, 2 Mn at 2.16 Å
Volume 59.8 Å³ per formula unit, formation energy -14.94 eV per formula unit